Crystal structures (computed, from a machine-learned potential, ±1.2 kcal/mol per atom)

LiMnBO3
Space group P-6 (No. 174), 18 atoms in the conventional cell
Cell: a = 8.164 Å, c = 3.163 Å
Li ×3 at 0.7081 0.0075 0.0000; neighbours 5 O at 2.01–2.17 Å
Mn ×3 at 0.6234 0.6260 0.5000; neighbours 5 O at 2.02–2.39 Å
B ×1 at 0.6667 0.3333 0.5000; neighbours 3 O at 1.37 Å
B ×1 at 0.3333 0.6667 0.0000; neighbours 3 O at 1.38 Å
B ×1 at 0.0000 0.0000 0.5000; neighbours 3 O at 1.38 Å
O ×3 at 0.4366 0.5755 0.0000; neighbours 1 B at 1.38 Å, 1 Li at 2.01 Å, 2 Mn at 2.09 Å
O ×3 at 0.4805 0.2886 0.5000; neighbours 1 B at 1.37 Å, 2 Mn at 2.08–2.39 Å, 2 Li at 2.17 Å
O ×3 at 0.8045 0.9081 0.5000; neighbours 1 B at 1.38 Å, 1 Mn at 2.02 Å, 2 Li at 2.10 Å
Volume 60.8 Å³ per formula unit, formation energy -336 kcal/mol

Ta2H
Space group C2/m (No. 12), 6 atoms in the conventional cell
Cell: a = 4.835 Å, b = 3.243 Å, c = 4.863 Å, β = 96.55 °
Ta ×4 at 0.7670 0.0000 0.2380; neighbours 3 H at 1.91–2.28 Å, 2 Ta at 2.82 Å
H ×2 at 0.5000 0.0000 0.5000; neighbours 6 Ta at 1.91–2.28 Å
Volume 37.9 Å³ per formula unit, formation energy -7 kcal/mol

Tl2Fe3Se4
Space group C222 (No. 21), 18 atoms in the conventional cell
Cell: a = 5.546 Å, b = 13.651 Å, c = 5.546 Å
Tl ×4 at 0.7500 0.7500 0.2552; neighbours 8 Se at 3.37–3.42 Å
Fe ×2 at 0.0000 0.0000 0.5000; neighbours 4 Se at 2.44 Å
Fe ×2 at 0.0000 0.0000 0.0000; neighbours 4 Se at 2.44 Å
Fe ×2 at 0.5000 0.0000 0.5000; neighbours 4 Se at 2.44 Å
Se ×8 at 0.7497 0.8935 0.7503; neighbours 3 Fe at 2.44 Å, 4 Tl at 3.37–3.42 Å
Volume 210.0 Å³ per formula unit, formation energy -70 kcal/mol

CsK2As
Space group Fm-3m (No. 225), 16 atoms in the conventional cell
Cell: a = 8.183 Å
Cs ×4 at 0.5000 0.5000 0.0000; neighbours 8 K at 3.54 Å, 6 As at 4.09 Å, 12 Cs at 5.79 Å
K ×8 at 0.7500 0.2500 0.7500; neighbours 4 Cs at 3.54 Å, 4 As at 3.54 Å, 6 K at 4.09 Å
As ×4 at 0.5000 0.5000 0.5000; neighbours 8 K at 3.54 Å, 6 Cs at 4.09 Å
Volume 137.0 Å³ per formula unit, formation energy -37 kcal/mol
Same arrangement of atoms: AcRh2Cd

* * *

Crystal structure (±0.7 kcal/mol per atom)

### MgNb4N4O4
Space group P-1 (No. 2), 13 atoms in the conventional cell
Cell: a = 5.065 Å, b = 5.248 Å, c = 5.289 Å, α = 75.46 °, β = 88.71 °, γ = 85.12 °
Mg ×1; neighbours 4 O at 1.93–1.97 Å, 2 N at 2.35 Å
Nb ×2; neighbours 4 N at 2.06–2.23 Å, 3 O at 2.12–2.21 Å
Nb ×2; neighbours 3 O at 1.99–2.51 Å, 4 N at 1.99–2.18 Å
N ×2; neighbours 4 Nb at 1.99–2.13 Å
N ×2; neighbours 4 Nb at 2.08–2.23 Å, 1 Mg at 2.35 Å
O ×2; neighbours 1 Mg at 1.93 Å, 3 Nb at 2.11–2.18 Å
O ×2; neighbours 1 Mg at 1.97 Å, 3 Nb at 1.99–2.51 Å
Volume 135.6 Å³ per formula unit, formation energy -526 kcal/mol